Relaxed crystal structures (computed, ±1.2 kcal/mol per atom)

### Pu2Se3
Space group I-42d (No. 122), 80 atoms in the conventional cell
Cell: a = 8.704 Å, c = 26.180 Å
Pu ×16 at 0.7428 0.6324 0.7101; neighbours 8 Se at 2.89–3.20 Å
Pu ×8 at 0.5000 0.5000 0.1668; neighbours 8 Se at 2.91–3.09 Å
Pu ×8 at 0.8800 0.2500 0.1250; neighbours 8 Se at 2.92–3.15 Å
Se ×16 at 0.1800 0.4263 0.1466; neighbours 5 Pu at 2.89–3.10 Å
Se ×16 at 0.5720 0.1748 0.1832; neighbours 6 Pu at 2.93–3.20 Å
Se ×16 at 0.6739 0.9206 0.9837; neighbours 5 Pu at 2.89–3.09 Å
Volume 124.0 Å³ per formula unit, formation energy −226 kcal/mol
Same arrangement of atoms: Pm2Se3, Pr2S3, Tb2S3, Sm2Se3

### Ca6Pb2MnSi6S2O32
Space group P1 (No. 1), 49 atoms in the conventional cell
Cell: a = 7.439 Å, b = 7.584 Å, c = 12.923 Å, α = 76.41 °, β = 77.01 °, γ = 66.43 °
Ca ×1 at 0.4918 0.4882 0.2312; neighbours 9 O at 2.34–2.82 Å
Ca ×1 at 0.5195 0.5222 0.7652; neighbours 9 O at 2.23–2.85 Å
Ca ×1 at 0.9446 0.4640 0.3195; neighbours 8 O at 2.28–3.08 Å
Ca ×1 at 0.4656 0.9409 0.3215; neighbours 9 O at 2.29–3.09 Å
Ca ×1 at 0.0471 0.5496 0.6748; neighbours 8 O at 2.26–3.04 Å
Ca ×1 at 0.5477 0.0490 0.6733; neighbours 9 O at 2.26–3.00 Å
Mn ×1 at 0.5003 0.4980 0.5017; neighbours 6 O at 1.90–2.26 Å
Si ×1 at 0.2482 0.2434 0.4859; neighbours 4 O at 1.57–1.65 Å
Si ×1 at 0.7505 0.7555 0.5169; neighbours 4 O at 1.58–1.65 Å
Si ×1 at 0.1180 0.7602 0.3698; neighbours 4 O at 1.59–1.65 Å
Si ×1 at 0.7779 0.1076 0.3624; neighbours 4 O at 1.59–1.67 Å
Si ×1 at 0.8833 0.2376 0.6329; neighbours 4 O at 1.60–1.65 Å
Si ×1 at 0.2198 0.8937 0.6412; neighbours 4 O at 1.59–1.66 Å
Pb ×1 at 0.8531 0.8573 0.1264; neighbours 4 O at 2.08–2.63 Å
Pb ×1 at 0.1149 0.1244 0.8744; neighbours 4 O at 2.29–2.68 Å
S ×1 at 0.2762 0.2717 0.1003; neighbours 4 O at 1.47–1.49 Å
S ×1 at 0.7319 0.7338 0.8921; neighbours 4 O at 1.46–1.48 Å
O ×1 at 0.2932 0.2799 0.3596; neighbours 1 Si at 1.57 Å, 3 Ca at 2.48–2.64 Å
O ×1 at 0.7087 0.7198 0.6443; neighbours 1 Si at 1.58 Å, 3 Ca at 2.38–2.50 Å
O ×1 at 0.6567 0.6559 0.4583; neighbours 1 Si at 1.60 Å, 1 Mn at 1.90 Å, 2 Ca at 2.59–2.63 Å
O ×1 at 0.3374 0.3390 0.5527; neighbours 1 Si at 1.63 Å, 1 Mn at 1.95 Å, 2 Ca at 2.54–2.57 Å
O ×1 at 0.9924 0.6790 0.4799; neighbours 2 Si at 1.65 Å, 2 Ca at 2.54–3.08 Å
O ×1 at 0.6828 0.9911 0.4732; neighbours 2 Si at 1.64–1.67 Å, 2 Ca at 2.63–2.98 Å
O ×1 at 0.0059 0.3196 0.5240; neighbours 2 Si at 1.63–1.65 Å, 2 Ca at 2.68–3.04 Å
O ×1 at 0.3165 0.0079 0.5326; neighbours 2 Si at 1.65 Å, 2 Ca at 2.79–2.91 Å
O ×1 at 0.1037 0.6893 0.2669; neighbours 1 Si at 1.59 Å, 2 Ca at 2.34–2.66 Å, 1 Pb at 2.63 Å
O ×1 at 0.7066 0.0826 0.2614; neighbours 1 Si at 1.59 Å, 2 Ca at 2.34–2.82 Å, 1 Pb at 2.49 Å
O ×1 at 0.9086 0.3050 0.7357; neighbours 1 Si at 1.60 Å, 2 Ca at 2.37–2.69 Å, 1 Pb at 2.42 Å
O ×1 at 0.2871 0.9286 0.7422; neighbours 1 Si at 1.61 Å, 1 Pb at 2.34 Å, 2 Ca at 2.38–2.85 Å
O ×1 at 0.7000 0.3307 0.3770; neighbours 1 Si at 1.60 Å, 1 Mn at 2.19 Å, 2 Ca at 2.32–2.48 Å
O ×1 at 0.3457 0.6759 0.3906; neighbours 1 Si at 1.61 Å, 1 Mn at 1.95 Å, 2 Ca at 2.42–2.57 Å
O ×1 at 0.2993 0.6685 0.6324; neighbours 1 Si at 1.59 Å, 1 Mn at 2.26 Å, 2 Ca at 2.30–2.40 Å
O ×1 at 0.6528 0.3227 0.6183; neighbours 1 Si at 1.61 Å, 1 Mn at 1.99 Å, 2 Ca at 2.40–2.49 Å
O ×1 at 0.0214 0.9993 0.3614; neighbours 2 Si at 1.65 Å, 1 Ca at 3.09 Å
O ×1 at 0.9763 0.9983 0.6433; neighbours 2 Si at 1.65 Å, 1 Ca at 3.00 Å
O ×1 at 0.2684 0.2722 0.9861; neighbours 1 S at 1.49 Å, 1 Pb at 2.68 Å
O ×1 at 0.7334 0.7294 0.0055; neighbours 1 S at 1.46 Å, 1 Pb at 2.49 Å
O ×1 at 0.3904 0.3898 0.1032; neighbours 1 S at 1.47 Å, 1 Ca at 2.34 Å
O ×1 at 0.6158 0.6196 0.8860; neighbours 1 S at 1.47 Å, 1 Ca at 2.23 Å
O ×1 at 0.0721 0.3551 0.1561; neighbours 1 S at 1.48 Å, 1 Ca at 2.31 Å
O ×1 at 0.3728 0.0689 0.1524; neighbours 1 S at 1.48 Å, 1 Ca at 2.31 Å
O ×1 at 0.9368 0.6476 0.8369; neighbours 1 S at 1.48 Å, 1 Ca at 2.26 Å
O ×1 at 0.6409 0.9373 0.8384; neighbours 1 S at 1.48 Å, 1 Ca at 2.26 Å
O ×1 at 0.6966 0.6986 0.2326; neighbours 1 Pb at 2.08 Å, 3 Ca at 2.28–2.61 Å
O ×1 at 0.3006 0.2993 0.7714; neighbours 1 Pb at 2.29 Å, 3 Ca at 2.41–2.76 Å
O ×1 at 0.7821 0.3701 0.0781; neighbours 1 Ca at 2.60 Å
O ×1 at 0.3728 0.7820 0.0766; neighbours 1 Ca at 2.62 Å
O ×1 at 0.2269 0.6115 0.9165; neighbours 1 Ca at 2.56 Å
O ×1 at 0.6048 0.2281 0.9167; neighbours 1 Ca at 2.57 Å
Volume 642.5 Å³ per formula unit, formation energy −2607 kcal/mol

### TbCo2In
Space group Pmma (No. 51), 8 atoms in the conventional cell
Cell: a = 4.989 Å, b = 4.028 Å, c = 7.076 Å
Tb ×2 at 0.2500 0.0000 0.7877; neighbours 7 Co at 2.68–3.12 Å, 6 In at 3.24–3.26 Å, 6 Tb at 3.90–4.78 Å
In ×2 at 0.2500 0.5000 0.1496; neighbours 4 Co at 2.72–2.78 Å, 6 Tb at 3.24–3.26 Å, 2 In at 3.27 Å
Co ×2 at 0.7500 0.0000 0.5913; neighbours 6 Co at 2.46–2.81 Å, 3 Tb at 2.68–2.86 Å, 2 In at 2.72 Å
Co ×2 at 0.0000 0.5000 0.5000; neighbours 6 Co at 2.46–2.49 Å, 2 In at 2.78 Å, 4 Tb at 3.12 Å
Volume 71.1 Å³ per formula unit, formation energy −29 kcal/mol

### CdC
Space group Fm-3m (No. 225), 8 atoms in the conventional cell
Cell: a = 4.804 Å
Cd ×4 at 0.5000 0.0000 0.5000; neighbours 6 C at 2.40 Å, 12 Cd at 3.40 Å
C ×4 at 0.0000 0.5000 0.0000; neighbours 6 Cd at 2.40 Å
Volume 27.7 Å³ per formula unit, formation energy 89 kcal/mol
Same arrangement of atoms: LaP, LaAs, YAs, KB